## Crystal structures of Mg14ZrMo (computed, ±7 meV/atom)

1) P-6m2, 343.3 Å³ per formula unit, energy above the lowest 32 meV/atom; a = 6.315 Å, c = 9.941 Å
   Mg: 10 to 12 Mg at 3.01–3.30 Å, 0 to 2 Zr at 3.11–3.16 Å, 0 to 2 Mo at 2.96–3.16 Å
   Zr: 12 Mg at 3.11–3.16 Å
   Mo: 12 Mg at 2.96–3.16 Å
2) Amm2, 344.6 Å³ per formula unit, energy above the lowest 0 meV/atom; a = 10.143 Å, b = 6.082 Å, c = 11.171 Å
   Mg: 8 to 12 Mg at 2.98–3.30 Å, 0 to 2 Mo at 2.92–3.22 Å, 0 to 2 Zr at 3.07–3.19 Å
   Zr: 2 Mo at 3.04 Å, 10 Mg at 3.07–3.19 Å
   Mo: 10 Mg at 2.92–3.22 Å, 2 Zr at 3.04 Å